## Relaxed crystal structures (calculated, from a machine-learned potential, ±1.2 kcal/mol per atom)

TiSn4O10
Space group P1 (No. 1), 30 atoms in the conventional cell
Cell: a = 5.735 Å, b = 6.420 Å, c = 12.665 Å, α = 96.76 °, β = 91.65 °, γ = 93.75 °
Ti ×1 at 0.0310 0.2023 0.0938; neighbours 6 O at 1.72–2.39 Å
Ti ×1 at 0.0017 0.7912 0.9139; neighbours 6 O at 1.74–2.69 Å
Sn ×1 at 0.9852 0.7507 0.6222; neighbours 6 O at 2.15–2.77 Å
Sn ×1 at 0.9985 0.2232 0.3998; neighbours 5 O at 2.14–2.93 Å
Sn ×1 at 0.5201 0.9995 0.0048; neighbours 6 O at 1.98–2.16 Å
Sn ×1 at 0.6759 0.5213 0.1689; neighbours 6 O at 2.09–2.89 Å
Sn ×1 at 0.3794 0.4986 0.8272; neighbours 5 O at 2.13–2.65 Å
Sn ×1 at 0.3943 0.9747 0.2924; neighbours 3 O at 2.16–2.62 Å
Sn ×1 at 0.4844 0.5149 0.4932; neighbours 8 O at 1.97–2.92 Å
Sn ×1 at 0.5123 0.0605 0.6079; neighbours 5 O at 2.05–2.89 Å
O ×1 at 0.0203 0.4070 0.1944; neighbours 1 Ti at 1.72 Å, 1 Sn at 2.18 Å
O ×1 at 0.8133 0.9235 0.0999; neighbours 1 O at 1.48 Å, 2 Ti at 2.12–2.69 Å, 2 Sn at 2.16–2.89 Å
O ×1 at 0.2884 0.5594 0.6303; neighbours 1 O at 1.51 Å, 3 Sn at 2.10–2.61 Å
O ×1 at 0.7428 0.9258 0.8881; neighbours 1 Ti at 1.81 Å, 1 Sn at 2.02 Å
O ×1 at 0.0651 0.7279 0.4564; neighbours 1 O at 1.47 Å, 2 Sn at 2.15–2.90 Å
O ×1 at 0.7050 0.2714 0.0493; neighbours 2 Sn at 2.00–2.09 Å, 1 Ti at 2.03 Å
O ×1 at 0.1722 0.5345 0.4145; neighbours 1 O at 1.47 Å, 2 Sn at 2.04–2.16 Å
O ×1 at 0.3611 0.2052 0.4758; neighbours 4 Sn at 2.05–2.62 Å
O ×1 at 0.8913 0.7201 0.0522; neighbours 1 O at 1.48 Å, 1 Ti at 1.97 Å, 1 Sn at 2.38 Å
O ×1 at 0.4284 0.7168 0.7090; neighbours 1 O at 1.51 Å, 4 Sn at 2.18–2.92 Å
O ×1 at 0.3318 0.7329 0.9571; neighbours 2 Sn at 1.98–2.13 Å, 1 Ti at 2.03 Å
O ×1 at 0.1658 0.3038 0.9740; neighbours 1 O at 1.47 Å, 1 Ti at 1.89 Å, 1 Sn at 2.65 Å
O ×1 at 0.5669 0.2801 0.2802; neighbours 1 O at 1.48 Å, 3 Sn at 2.16–2.93 Å
O ×1 at 0.7726 0.4532 0.5868; neighbours 1 O at 1.47 Å, 3 Sn at 2.09–2.89 Å
O ×1 at 0.6113 0.8098 0.5076; neighbours 3 Sn at 1.97–2.63 Å
O ×1 at 0.0138 0.5876 0.8111; neighbours 1 Ti at 1.74 Å, 2 Sn at 2.22–2.73 Å
O ×1 at 0.3012 0.0556 0.1359; neighbours 1 Ti at 1.96 Å, 2 Sn at 2.12–2.17 Å
O ×1 at 0.2123 0.0879 0.9319; neighbours 1 O at 1.47 Å, 1 Sn at 2.11 Å, 2 Ti at 2.17–2.39 Å
O ×1 at 0.6976 0.4174 0.3667; neighbours 1 O at 1.48 Å, 3 Sn at 2.10–2.67 Å
O ×1 at 0.8560 0.2435 0.5548; neighbours 1 O at 1.47 Å, 2 Sn at 2.14–2.38 Å
Volume 230.9 Å³ per formula unit, formation energy -448 kcal/mol

---

Na2ZnB6O11
Space group C2/c (No. 15), 80 atoms in the conventional cell
Cell: a = 10.637 Å, b = 7.378 Å, c = 11.404 Å, β = 111.82 °
Na ×8 at 0.8559 0.4119 0.4644; neighbours 8 O at 2.38–2.89 Å
Zn ×4 at 0.0000 0.1330 0.2500; neighbours 3 O at 1.87–1.92 Å
B ×8 at 0.7642 0.0235 0.3485; neighbours 3 O at 1.35–1.39 Å
B ×8 at 0.5935 0.2973 0.0120; neighbours 3 O at 1.34–1.40 Å
B ×8 at 0.6190 0.2930 0.2362; neighbours 4 O at 1.45–1.49 Å
O ×8 at 0.7906 0.9529 0.2503; neighbours 2 B at 1.36–1.49 Å, 1 Na at 2.38 Å
O ×8 at 0.5849 0.2065 0.1136; neighbours 2 B at 1.37–1.45 Å, 2 Na at 2.52–2.55 Å
O ×8 at 0.6863 0.1711 0.3419; neighbours 2 B at 1.35–1.46 Å, 2 Na at 2.49–2.55 Å
O ×8 at 0.1777 0.9487 0.0314; neighbours 2 B at 1.39 Å, 1 Na at 2.51 Å
O ×4 at 0.5000 0.3722 0.2500; neighbours 2 B at 1.45 Å, 1 Zn at 1.92 Å
O ×8 at 0.0218 0.2652 0.3964; neighbours 1 B at 1.34 Å, 1 Zn at 1.87 Å, 2 Na at 2.43–2.89 Å
Volume 207.7 Å³ per formula unit, formation energy -1200 kcal/mol

---

MnSbO4
Space group Cm (No. 8), 24 atoms in the conventional cell
Cell: a = 10.398 Å, b = 3.866 Å, c = 7.808 Å, β = 112.00 °
Mn ×2 at 0.9904 0.0000 0.9984; neighbours 6 O at 1.88–2.18 Å
Mn ×2 at 0.5074 0.5000 0.4998; neighbours 6 O at 1.93–2.14 Å
Sb ×2 at 0.7476 0.0000 0.1246; neighbours 6 O at 1.93–2.03 Å
Sb ×2 at 0.7533 0.0000 0.6258; neighbours 6 O at 1.93–1.99 Å
O ×2 at 0.5473 0.0000 0.0303; neighbours 1 Sb at 1.93 Å, 2 Mn at 2.01 Å
O ×2 at 0.5495 0.0000 0.5180; neighbours 1 Sb at 1.97 Å, 2 Mn at 1.98 Å
O ×2 at 0.9494 0.0000 0.2133; neighbours 2 Mn at 1.88–2.09 Å, 1 Sb at 1.95 Å
O ×2 at 0.9534 0.0000 0.7386; neighbours 2 Mn at 1.92–2.14 Å, 1 Sb at 1.93 Å
O ×2 at 0.7169 0.5000 0.1162; neighbours 2 Sb at 1.96 Å, 1 Mn at 2.18 Å
O ×2 at 0.7073 0.5000 0.5961; neighbours 1 Mn at 1.93 Å, 2 Sb at 1.98 Å
O ×2 at 0.7756 0.0000 0.8861; neighbours 2 Sb at 1.96–1.99 Å, 1 Mn at 2.07 Å
O ×2 at 0.8017 0.0000 0.4026; neighbours 1 Mn at 1.98 Å, 2 Sb at 1.99–2.03 Å
Volume 72.8 Å³ per formula unit, formation energy -239 kcal/mol

---

EuNi10P6
Space group Pnma (No. 62), 68 atoms in the conventional cell
Cell: a = 15.823 Å, b = 6.470 Å, c = 8.667 Å
Eu ×4 at 0.2494 0.2500 0.9828; neighbours 12 P at 3.14–3.74 Å, 16 Ni at 3.34–3.79 Å
Ni ×8 at 0.4229 0.9492 0.0147; neighbours 4 P at 2.19–2.35 Å, 7 Ni at 2.46–2.88 Å, 1 Eu at 3.38 Å
Ni ×4 at 0.7059 0.2500 0.8938; neighbours 4 P at 2.16–2.32 Å, 4 Ni at 2.49–2.85 Å, 3 Eu at 3.34–3.48 Å
Ni ×8 at 0.5750 0.9477 0.5481; neighbours 4 P at 2.21–2.31 Å, 7 Ni at 2.47–2.98 Å, 1 Eu at 3.39 Å
Ni ×4 at 0.0525 0.2500 0.7785; neighbours 4 P at 2.26–2.41 Å, 7 Ni at 2.49–2.85 Å, 1 Eu at 3.58 Å
Ni ×8 at 0.4180 0.4982 0.7339; neighbours 4 P at 2.26–2.35 Å, 5 Ni at 2.46–2.98 Å, 2 Eu at 3.79 Å
Ni ×4 at 0.5404 0.7500 0.8090; neighbours 4 P at 2.33–2.57 Å, 9 Ni at 2.54–3.05 Å, 1 Eu at 3.78 Å
Ni ×4 at 0.7923 0.2500 0.1341; neighbours 4 P at 2.16–2.29 Å, 4 Ni at 2.49–3.05 Å, 3 Eu at 3.39–3.45 Å
P ×4 at 0.5443 0.2500 0.4434; neighbours 8 Ni at 2.21–2.57 Å, 1 Eu at 3.31 Å
P ×8 at 0.3534 0.4935 0.2327; neighbours 6 Ni at 2.18–2.33 Å, 2 Eu at 3.14–3.18 Å
P ×4 at 0.4582 0.2500 0.9184; neighbours 8 Ni at 2.19–2.36 Å, 1 Eu at 3.35 Å
P ×4 at 0.3422 0.2500 0.6137; neighbours 6 Ni at 2.16–2.31 Å, 3 Eu at 3.52–3.72 Å
P ×4 at 0.3440 0.7500 0.8542; neighbours 6 Ni at 2.16–2.32 Å, 3 Eu at 3.54–3.74 Å
Volume 221.8 Å³ per formula unit, formation energy -258 kcal/mol

---

LiTiP5O15
Space group P2_1/c (No. 14), 88 atoms in the conventional cell
Cell: a = 8.548 Å, b = 13.542 Å, c = 10.210 Å, β = 101.27 °
Li ×4 at 0.4245 0.3812 0.7322; neighbours 4 O at 1.99–2.07 Å
Ti ×2 at 0.0000 0.5000 0.5000; neighbours 6 O at 1.89–1.96 Å
Ti ×2 at 0.0000 0.5000 0.0000; neighbours 6 O at 1.86–2.00 Å
P ×4 at 0.3306 0.9056 0.9463; neighbours 4 O at 1.45–1.64 Å
P ×4 at 0.4727 0.2622 0.9879; neighbours 4 O at 1.46–1.65 Å
P ×4 at 0.9639 0.3542 0.7405; neighbours 4 O at 1.49–1.57 Å
P ×4 at 0.3151 0.9298 0.3948; neighbours 4 O at 1.45–1.63 Å
P ×4 at 0.9951 0.1395 0.7528; neighbours 4 O at 1.50–1.56 Å
O ×4 at 0.2161 0.5379 0.5174; neighbours 1 P at 1.53 Å, 1 Ti at 1.89 Å
O ×4 at 0.7925 0.0139 0.5277; neighbours 1 P at 1.53 Å, 1 Ti at 1.86 Å
O ×4 at 0.4206 0.9887 0.3310; neighbours 1 P at 1.45 Å, 1 Li at 2.03 Å
O ×4 at 0.5894 0.3265 0.4511; neighbours 2 P at 1.56–1.65 Å
O ×4 at 0.9546 0.8843 0.1020; neighbours 1 P at 1.50 Å, 1 Ti at 1.96 Å
O ×4 at 0.2089 0.8381 0.8381; neighbours 2 P at 1.55–1.64 Å
O ×4 at 0.4283 0.2646 0.6149; neighbours 1 P at 1.47 Å, 1 Li at 1.99 Å
O ×4 at 0.0715 0.4200 0.1584; neighbours 1 P at 1.50 Å, 1 Ti at 1.94 Å
O ×4 at 0.8100 0.3677 0.2160; neighbours 2 P at 1.56–1.63 Å
O ×4 at 0.3607 0.2921 0.8671; neighbours 1 P at 1.46 Å, 1 Li at 1.99 Å
O ×4 at 0.9609 0.7504 0.2689; neighbours 2 P at 1.56 Å
O ×4 at 0.5672 0.0405 0.1272; neighbours 1 P at 1.45 Å, 1 Li at 2.07 Å
O ×4 at 0.3874 0.8465 0.4908; neighbours 2 P at 1.54–1.64 Å
O ×4 at 0.9481 0.5755 0.3342; neighbours 1 P at 1.51 Å, 1 Ti at 1.95 Å
O ×4 at 0.0318 0.8803 0.6169; neighbours 1 P at 1.49 Å, 1 Ti at 2.00 Å
Volume 289.8 Å³ per formula unit, formation energy -1275 kcal/mol

---

SrH4O6
Space group Cc (No. 9), 44 atoms in the conventional cell
Cell: a = 7.582 Å, b = 9.142 Å, c = 5.995 Å, β = 92.89 °
Sr ×4 at 0.9909 0.8119 0.7392; neighbours 11 O at 2.51–2.86 Å
H ×4 at 0.8091 0.8053 0.2618; neighbours 1 O at 1.07 Å
H ×4 at 0.6551 0.3526 0.2450; neighbours 1 O at 1.02 Å
H ×4 at 0.8539 0.5488 0.0863; neighbours 1 O at 1.01 Å
H ×4 at 0.2230 0.5596 0.4428; neighbours 1 O at 1.01 Å
O ×4 at 0.3220 0.4864 0.4612; neighbours 1 H at 1.01 Å, 1 O at 1.44 Å, 2 Sr at 2.60–2.64 Å
O ×4 at 0.6535 0.4295 0.1213; neighbours 1 H at 1.02 Å, 1 O at 1.46 Å, 2 Sr at 2.76 Å
O ×4 at 0.2513 0.3434 0.4109; neighbours 1 H at 1.07 Å, 1 O at 1.44 Å, 2 Sr at 2.60–2.63 Å
O ×4 at 0.8425 0.4393 0.0885; neighbours 1 H at 1.01 Å, 1 O at 1.46 Å, 1 Sr at 2.69 Å
O ×4 at 0.1786 0.2670 0.9237; neighbours 1 O at 1.51 Å, 2 Sr at 2.53–2.69 Å
O ×4 at 0.8353 0.2774 0.5728; neighbours 1 O at 1.51 Å, 2 Sr at 2.51–2.86 Å
Volume 103.7 Å³ per formula unit, formation energy -262 kcal/mol

H4N2O3
Space group P1 (No. 1), 36 atoms in the conventional cell
Cell: a = 6.295 Å, b = 7.530 Å, c = 8.780 Å, α = 70.53 °, β = 89.94 °, γ = 89.73 °
H ×1 at 0.3582 0.0520 0.6226; neighbours 1 O at 1.01 Å
H ×1 at 0.9627 0.3990 0.9473; neighbours 1 O at 0.97 Å
H ×1 at 0.9236 0.4641 0.7610; neighbours 1 O at 0.98 Å
H ×1 at 0.5881 0.6675 0.3698; neighbours 1 O at 1.02 Å
H ×1 at 0.0673 0.8431 0.0519; neighbours 1 O at 0.97 Å
H ×1 at 0.1247 0.7605 0.2356; neighbours 1 O at 0.98 Å
H ×1 at 0.5353 0.8974 0.4477; neighbours 1 O at 0.97 Å
H ×1 at 0.5756 0.9626 0.2616; neighbours 1 O at 0.98 Å
H ×1 at 0.1412 0.5524 0.1225; neighbours 1 O at 1.01 Å
H ×1 at 0.4352 0.3417 0.5518; neighbours 1 O at 0.97 Å
H ×1 at 0.3766 0.2601 0.7352; neighbours 1 O at 0.98 Å
H ×1 at 0.9135 0.1693 0.8693; neighbours 1 O at 1.02 Å
H ×1 at 0.4320 0.9638 0.0026; neighbours 1 N at 1.03 Å
H ×1 at 0.9967 0.8265 0.4886; neighbours 1 N at 1.03 Å
H ×1 at 0.5027 0.3254 0.9885; neighbours 1 N at 1.03 Å
H ×1 at 0.0698 0.4646 0.5029; neighbours 1 N at 1.03 Å
N ×1 at 0.3991 0.8111 0.7803; neighbours 2 O at 1.18–1.38 Å
N ×1 at 0.8752 0.0212 0.7326; neighbours 2 O at 1.19–1.37 Å
N ×1 at 0.6230 0.5205 0.2317; neighbours 2 O at 1.19–1.37 Å
N ×1 at 0.1001 0.3117 0.2799; neighbours 2 O at 1.18–1.38 Å
N ×1 at 0.4524 0.2230 0.9438; neighbours 1 H at 1.03 Å, 1 N at 1.24 Å
N ×1 at 0.0181 0.5673 0.5476; neighbours 1 H at 1.03 Å, 1 N at 1.24 Å
N ×1 at 0.4825 0.0663 0.0475; neighbours 1 H at 1.03 Å, 1 N at 1.24 Å
N ×1 at 0.0481 0.7239 0.4441; neighbours 1 H at 1.03 Å, 1 N at 1.24 Å
O ×1 at 0.3687 0.9186 0.6206; neighbours 1 H at 1.01 Å, 1 N at 1.38 Å
O ×1 at 0.8774 0.3750 0.8646; neighbours 2 H at 0.97 Å
O ×1 at 0.5665 0.5307 0.3791; neighbours 1 H at 1.02 Å, 1 N at 1.37 Å
O ×1 at 0.1622 0.7564 0.1282; neighbours 2 H at 0.97 Å
O ×1 at 0.6216 0.8733 0.3653; neighbours 2 H at 0.97 Å
O ×1 at 0.1293 0.4193 0.1202; neighbours 1 H at 1.01 Å, 1 N at 1.38 Å
O ×1 at 0.3393 0.2565 0.6277; neighbours 2 H at 0.97 Å
O ×1 at 0.9366 0.0325 0.8786; neighbours 1 H at 1.02 Å, 1 N at 1.37 Å
O ×1 at 0.4149 0.6489 0.7976; neighbours 1 N at 1.18 Å
O ×1 at 0.8983 0.8664 0.7280; neighbours 1 N at 1.19 Å
O ×1 at 0.6004 0.3659 0.2269; neighbours 1 N at 1.19 Å
O ×1 at 0.0830 0.1498 0.2969; neighbours 1 N at 1.18 Å
Volume 98.1 Å³ per formula unit, formation energy -95 kcal/mol

Pd2AuZn
Space group Fm-3m (No. 225), 16 atoms in the conventional cell
Cell: a = 6.199 Å
Zn ×4 at 0.5000 0.5000 0.0000; neighbours 8 Pd at 2.68 Å, 6 Au at 3.10 Å
Pd ×8 at 0.7500 0.7500 0.2500; neighbours 4 Au at 2.68 Å, 4 Zn at 2.68 Å, 6 Pd at 3.10 Å
Au ×4 at 0.0000 0.5000 0.0000; neighbours 8 Pd at 2.68 Å, 6 Zn at 3.10 Å
Volume 59.6 Å³ per formula unit, formation energy -36 kcal/mol

EuAuO3
Space group Pm-3m (No. 221), 5 atoms in the conventional cell
Cell: a = 4.044 Å
Eu ×1 at 0.0000 0.0000 0.0000; neighbours 12 O at 2.86 Å
Au ×1 at 0.5000 0.5000 0.5000; neighbours 6 O at 2.02 Å
O ×3 at 0.5000 0.5000 0.0000; neighbours 2 Au at 2.02 Å, 4 Eu at 2.86 Å
Volume 66.1 Å³ per formula unit, formation energy -139 kcal/mol